Relaxed crystal structures (calculated, machine-learned potential, ±0.03 eV/atom)

NaFeO2
Space group R-3m (No. 166), 12 atoms in the conventional cell
Cell: a = 3.007 Å, c = 15.966 Å
Na ×3 at 0.0000 0.0000 0.0000; neighbours 6 O at 2.35 Å
Fe ×3 at 0.6667 0.3333 0.8333; neighbours 6 O at 2.04 Å
O ×6 at 0.0000 0.0000 0.7659; neighbours 3 Fe at 2.04 Å, 3 Na at 2.35 Å
Volume 41.7 Å³ per formula unit, formation energy -1.827 eV/atom
Same arrangement of atoms: NaAlO2, Gd2CCl, KTmO2

---

NaFe2O4
Space group P2/c (No. 13), 28 atoms in the conventional cell
Cell: a = 5.844 Å, b = 5.049 Å, c = 12.620 Å, β = 117.45 °
Na ×2 at 0.0000 0.9886 0.7500; neighbours 6 O at 2.42–2.49 Å
Na ×2 at 0.5000 0.6459 0.2500; neighbours 6 O at 2.32–2.47 Å
Fe ×4 at 0.2639 0.9977 0.5115; neighbours 6 O at 1.94–2.08 Å
Fe ×2 at 0.0000 0.5000 0.5000; neighbours 6 O at 1.87 Å
Fe ×2 at 0.5000 0.5000 0.5000; neighbours 6 O at 2.01–2.02 Å
O ×4 at 0.0869 0.8119 0.0918; neighbours 3 Fe at 1.88–2.08 Å, 2 Na at 2.46–2.49 Å
O ×4 at 0.4005 0.8363 0.4045; neighbours 3 Fe at 1.94–2.03 Å, 2 Na at 2.42–2.47 Å
O ×4 at 0.3249 0.6516 0.5925; neighbours 3 Fe at 1.87–2.02 Å, 1 Na at 2.32 Å
O ×4 at 0.8549 0.6646 0.5874; neighbours 3 Fe at 1.87–2.04 Å, 1 Na at 2.45 Å
Volume 82.6 Å³ per formula unit, formation energy -1.576 eV/atom

---

Relaxed crystal structures (±0.03 eV per atom)

NaFe7P6O24
Space group P1 (No. 1), 38 atoms in the conventional cell
Cell: a = 7.013 Å, b = 8.975 Å, c = 9.564 Å, α = 62.76 °, β = 70.65 °, γ = 74.47 °
Na ×1 at 0.5566 0.0629 0.9320; neighbours 5 O at 2.39–2.98 Å
Fe ×1 at 0.7976 0.2702 0.3624; neighbours 5 O at 1.85–2.07 Å
Fe ×1 at 0.6483 0.6879 0.4421; neighbours 4 O at 1.80–1.96 Å
Fe ×1 at 0.2236 0.6739 0.6711; neighbours 5 O at 1.86–2.16 Å
Fe ×1 at 0.3109 0.3367 0.6052; neighbours 4 O at 1.75–1.98 Å
Fe ×1 at 0.6237 0.4498 0.8402; neighbours 5 O at 1.94–2.49 Å
Fe ×1 at 0.3583 0.6047 0.0752; neighbours 4 O at 1.81–1.93 Å
Fe ×1 at 0.0005 0.0235 0.0125; neighbours 4 O at 1.88–2.45 Å
P ×1 at 0.7428 0.7519 0.8863; neighbours 3 O at 1.52–1.69 Å
P ×1 at 0.3975 0.9238 0.7473; neighbours 4 O at 1.49–1.58 Å
P ×1 at 0.5922 0.0927 0.2344; neighbours 4 O at 1.51–1.58 Å
P ×1 at 0.1134 0.7513 0.3415; neighbours 4 O at 1.52–1.55 Å
P ×1 at 0.2426 0.2708 0.0941; neighbours 3 O at 1.54–1.69 Å
P ×1 at 0.9129 0.2055 0.6621; neighbours 4 O at 1.52 Å
O ×1 at 0.5977 0.9074 0.2720; neighbours 1 P at 1.52 Å, 1 Fe at 1.93 Å, 1 Na at 2.98 Å
O ×1 at 0.3265 0.4521 0.0021; neighbours 1 P at 1.62 Å, 2 Fe at 1.89–2.15 Å
O ×1 at 0.9652 0.0569 0.8134; neighbours 1 P at 1.53 Å, 1 Fe at 1.88 Å, 1 Na at 2.71 Å
O ×1 at 0.2445 0.7472 0.4428; neighbours 1 P at 1.52 Å, 1 Fe at 1.94 Å
O ×1 at 0.6457 0.5733 0.9735; neighbours 1 P at 1.65 Å, 2 Fe at 1.93–2.10 Å
O ×1 at 0.0911 0.9268 0.2053; neighbours 1 P at 1.52 Å, 1 Fe at 1.89 Å
O ×1 at 0.5331 0.4092 0.4070; neighbours 1 O at 1.48 Å, 2 Fe at 1.98 Å
O ×1 at 0.0234 0.3133 0.1857; neighbours 1 P at 1.54 Å, 1 Fe at 1.86 Å
O ×1 at 0.9628 0.7104 0.8035; neighbours 1 P at 1.52 Å, 1 Fe at 1.89 Å
O ×1 at 0.2123 0.4474 0.7304; neighbours 2 Fe at 1.75–1.86 Å
O ×1 at 0.3040 0.9061 0.6381; neighbours 1 P at 1.49 Å, 1 Fe at 2.16 Å
O ×1 at 0.2206 0.6199 0.2667; neighbours 1 P at 1.55 Å, 1 Fe at 1.81 Å
O ×1 at 0.0853 0.3122 0.5578; neighbours 1 P at 1.52 Å, 1 Fe at 1.87 Å
O ×1 at 0.6689 0.1140 0.3528; neighbours 1 P at 1.51 Å, 1 Fe at 1.91 Å
O ×1 at 0.3974 0.1023 0.7297; neighbours 1 P at 1.53 Å, 1 Fe at 1.93 Å, 1 Na at 2.39 Å
O ×1 at 0.7157 0.3072 0.7210; neighbours 1 P at 1.53 Å, 1 Fe at 1.94 Å, 1 Na at 2.43 Å
O ×1 at 0.8677 0.1364 0.5580; neighbours 1 P at 1.53 Å, 1 Fe at 1.85 Å
O ×1 at 0.7159 0.1739 0.0571; neighbours 1 P at 1.55 Å, 2 Fe at 2.12–2.49 Å, 1 Na at 2.50 Å
O ×1 at 0.3659 0.1861 0.2445; neighbours 2 P at 1.58–1.69 Å
O ×1 at 0.5131 0.6174 0.6524; neighbours 3 Fe at 1.80–1.98 Å
O ×1 at 0.2892 0.8306 0.9317; neighbours 1 P at 1.58 Å, 2 Fe at 1.90–2.45 Å
O ×1 at 0.9080 0.6965 0.4498; neighbours 1 P at 1.52 Å, 1 Fe at 1.87 Å
O ×1 at 0.6281 0.8398 0.7305; neighbours 2 P at 1.58–1.69 Å
O ×1 at 0.6970 0.5075 0.3677; neighbours 1 O at 1.48 Å, 2 Fe at 1.96–2.07 Å
Volume 500.1 Å³ per formula unit, formation energy -71.21 eV per formula unit

Na7Fe4P6O24
Space group R-3c (No. 167), 246 atoms in the conventional cell
Cell: a = 13.341 Å, c = 17.770 Å
Na ×36 at 0.2055 0.2264 0.9441; neighbours 8 O at 2.27–2.83 Å
Na ×6 at 0.0000 0.0000 0.0000; neighbours 6 O at 2.38 Å
Fe ×18 at 0.2185 0.2185 0.7500; neighbours 6 O at 1.97–2.07 Å
Fe ×6 at 0.0000 0.0000 0.2500; neighbours 6 O at 2.06 Å
P ×36 at 0.1960 0.0106 0.8560; neighbours 4 O at 1.51–1.56 Å
O ×36 at 0.2735 0.9559 0.8458; neighbours 1 P at 1.54 Å, 1 Fe at 1.97 Å, 2 Na at 2.57–2.63 Å
O ×36 at 0.1476 0.1648 0.0634; neighbours 1 P at 1.51 Å, 4 Na at 2.27–2.61 Å
O ×36 at 0.0804 0.9317 0.8137; neighbours 1 P at 1.56 Å, 2 Fe at 2.06 Å, 1 Na at 2.81 Å
O ×36 at 0.2012 0.4031 0.9868; neighbours 1 P at 1.54 Å, 1 Fe at 1.98 Å, 2 Na at 2.50–2.83 Å
Volume 456.5 Å³ per formula unit, formation energy -98.27 eV per formula unit

NaFe7P6O24
Space group P1 (No. 1), 38 atoms in the conventional cell
Cell: a = 6.394 Å, b = 7.953 Å, c = 9.295 Å, α = 105.18 °, β = 108.52 °, γ = 101.57 °
Na ×1 at 0.4995 0.9943 0.9944; neighbours 8 O at 2.40–2.95 Å
Fe ×1 at 0.9995 0.9988 0.9999; neighbours 6 O at 2.06–2.25 Å
Fe ×1 at 0.7156 0.1884 0.7080; neighbours 5 O at 1.99–2.14 Å
Fe ×1 at 0.2823 0.8114 0.2883; neighbours 5 O at 2.00–2.13 Å
Fe ×1 at 0.9601 0.2818 0.4754; neighbours 6 O at 1.90–2.15 Å
Fe ×1 at 0.0425 0.7202 0.5274; neighbours 6 O at 1.90–2.14 Å
Fe ×1 at 0.6112 0.5416 0.8829; neighbours 6 O at 1.92–2.15 Å
Fe ×1 at 0.3889 0.4582 0.1135; neighbours 6 O at 1.89–2.08 Å
P ×1 at 0.2272 0.1452 0.7667; neighbours 4 O at 1.51–1.57 Å
P ×1 at 0.7731 0.8545 0.2344; neighbours 4 O at 1.51–1.55 Å
P ×1 at 0.0895 0.5878 0.8335; neighbours 4 O at 1.51–1.56 Å
P ×1 at 0.9094 0.4095 0.1685; neighbours 4 O at 1.51–1.55 Å
P ×1 at 0.5997 0.7708 0.6293; neighbours 4 O at 1.50–1.57 Å
P ×1 at 0.4013 0.2323 0.3689; neighbours 4 O at 1.51–1.56 Å
O ×1 at 0.3035 0.5348 0.9164; neighbours 1 P at 1.54 Å, 2 Fe at 2.03–2.08 Å
O ×1 at 0.6939 0.4622 0.0875; neighbours 1 P at 1.54 Å, 2 Fe at 2.03–2.10 Å
O ×1 at 0.1231 0.7864 0.9220; neighbours 1 P at 1.51 Å, 1 Fe at 2.06 Å, 1 Na at 2.40 Å
O ×1 at 0.8761 0.2106 0.0828; neighbours 1 P at 1.51 Å, 1 Fe at 2.07 Å, 1 Na at 2.40 Å
O ×1 at 0.2850 0.0385 0.2342; neighbours 1 P at 1.56 Å, 2 Fe at 2.00–2.25 Å, 1 Na at 2.95 Å
O ×1 at 0.7204 0.9642 0.7656; neighbours 1 P at 1.57 Å, 2 Fe at 1.99–2.24 Å, 1 Na at 2.89 Å
O ×1 at 0.8759 0.4616 0.8349; neighbours 1 P at 1.53 Å, 2 Fe at 2.04–2.06 Å
O ×1 at 0.1239 0.5327 0.1623; neighbours 1 P at 1.54 Å, 2 Fe at 2.04–2.07 Å
O ×1 at 0.7534 0.7313 0.5382; neighbours 1 P at 1.52 Å, 1 Fe at 1.90 Å
O ×1 at 0.2458 0.2703 0.4581; neighbours 1 P at 1.51 Å, 1 Fe at 1.90 Å
O ×1 at 0.6343 0.2393 0.4932; neighbours 1 P at 1.55 Å, 2 Fe at 2.07–2.11 Å
O ×1 at 0.3692 0.7728 0.5066; neighbours 1 P at 1.56 Å, 2 Fe at 2.05–2.13 Å
O ×1 at 0.9410 0.4533 0.3487; neighbours 1 P at 1.55 Å, 2 Fe at 2.02–2.14 Å
O ×1 at 0.0641 0.5491 0.6546; neighbours 1 P at 1.56 Å, 2 Fe at 2.02–2.15 Å
O ×1 at 0.5447 0.6347 0.7075; neighbours 1 P at 1.50 Å, 1 Fe at 1.92 Å
O ×1 at 0.4494 0.3675 0.2862; neighbours 1 P at 1.51 Å, 1 Fe at 1.89 Å
O ×1 at 0.5457 0.7352 0.2276; neighbours 1 P at 1.54 Å, 2 Fe at 2.05–2.09 Å
O ×1 at 0.4535 0.2573 0.7705; neighbours 1 P at 1.52 Å, 2 Fe at 2.07–2.10 Å
O ×1 at 0.7686 0.8135 0.0607; neighbours 1 P at 1.55 Å, 2 Fe at 2.15–2.18 Å, 1 Na at 2.49 Å
O ×1 at 0.2333 0.1940 0.9429; neighbours 1 P at 1.57 Å, 2 Fe at 2.08–2.22 Å, 1 Na at 2.57 Å
O ×1 at 0.7836 0.0528 0.2967; neighbours 1 P at 1.51 Å, 1 Fe at 1.94 Å, 1 Na at 2.67 Å
O ×1 at 0.2112 0.9447 0.7121; neighbours 1 P at 1.51 Å, 1 Fe at 1.94 Å, 1 Na at 2.56 Å
O ×1 at 0.9831 0.8161 0.3426; neighbours 1 P at 1.54 Å, 2 Fe at 2.02–2.13 Å
O ×1 at 0.0176 0.1823 0.6570; neighbours 1 P at 1.54 Å, 2 Fe at 2.01–2.14 Å
Volume 411.2 Å³ per formula unit, formation energy -85.10 eV per formula unit

NaFePO4
Space group Pnma (No. 62), 28 atoms in the conventional cell
Cell: a = 10.337 Å, b = 6.179 Å, c = 4.933 Å
Na ×4 at 0.0000 0.5000 0.5000; neighbours 6 O at 2.29–2.42 Å
Fe ×4 at 0.2858 0.2500 0.5160; neighbours 6 O at 2.07–2.31 Å
P ×4 at 0.1076 0.2500 0.0593; neighbours 4 O at 1.52–1.55 Å
O ×4 at 0.8877 0.7500 0.2492; neighbours 1 P at 1.52 Å, 1 Fe at 2.13 Å, 2 Na at 2.29 Å
O ×8 at 0.3222 0.9471 0.6881; neighbours 1 P at 1.55 Å, 2 Fe at 2.09–2.31 Å, 1 Na at 2.42 Å
O ×4 at 0.9674 0.2500 0.1626; neighbours 1 P at 1.54 Å, 1 Fe at 2.07 Å, 2 Na at 2.30 Å
Volume 78.8 Å³ per formula unit, formation energy -16.25 eV per formula unit

Na6Fe3P4O16
Space group Cc (No. 9), 116 atoms in the conventional cell
Cell: a = 20.577 Å, b = 6.377 Å, c = 10.612 Å, β = 90.67 °
Na ×4 at 0.9195 0.2094 0.4782; neighbours 6 O at 2.32–2.68 Å
Na ×4 at 0.9414 0.0199 0.7267; neighbours 7 O at 2.27–2.96 Å
Na ×4 at 0.7381 0.2512 0.5322; neighbours 6 O at 2.29–3.05 Å
Na ×4 at 0.5765 0.4843 0.6748; neighbours 6 O at 2.29–2.52 Å
Na ×4 at 0.5652 0.7104 0.9257; neighbours 6 O at 2.25–3.01 Å
Na ×4 at 0.5007 0.9656 0.2262; neighbours 6 O at 2.32–2.54 Å
Fe ×4 at 0.8478 0.4879 0.7647; neighbours 6 O at 2.00–2.33 Å
Fe ×4 at 0.7723 0.7498 0.5191; neighbours 5 O at 2.05–2.09 Å
Fe ×4 at 0.6685 0.0050 0.7909; neighbours 5 O at 2.02–2.24 Å
P ×4 at 0.9225 0.3143 0.0160; neighbours 4 O at 1.54 Å
P ×4 at 0.7087 0.5017 0.7682; neighbours 4 O at 1.53–1.55 Å
P ×4 at 0.5635 0.7382 0.4555; neighbours 4 O at 1.52–1.58 Å
P ×4 at 0.8030 0.9872 0.7707; neighbours 4 O at 1.51–1.56 Å
O ×4 at 0.8686 0.1461 0.0135; neighbours 1 P at 1.54 Å, 1 Fe at 2.09 Å, 2 Na at 2.53–2.90 Å
O ×4 at 0.8429 0.1784 0.7379; neighbours 1 P at 1.51 Å, 1 Fe at 2.00 Å, 1 Na at 2.27 Å
O ×4 at 0.8496 0.1957 0.2971; neighbours 1 P at 1.53 Å, 1 Fe at 2.05 Å, 2 Na at 2.39–2.46 Å
O ×4 at 0.6618 0.3132 0.2871; neighbours 1 P at 1.54 Å, 1 Fe at 2.03 Å, 3 Na at 2.47–3.05 Å
O ×4 at 0.9334 0.4041 0.8821; neighbours 1 P at 1.55 Å, 1 Fe at 2.21 Å, 4 Na at 2.32–3.01 Å
O ×4 at 0.7539 0.4747 0.8848; neighbours 1 P at 1.55 Å, 2 Fe at 2.05–2.33 Å, 1 Na at 2.37 Å
O ×4 at 0.9021 0.4966 0.1020; neighbours 1 P at 1.54 Å, 1 Fe at 2.07 Å, 2 Na at 2.32–2.41 Å
O ×4 at 0.7570 0.5349 0.6591; neighbours 1 P at 1.55 Å, 2 Fe at 2.05–2.19 Å, 1 Na at 2.29 Å
O ×4 at 0.6195 0.5924 0.4880; neighbours 1 P at 1.52 Å, 2 Na at 2.29–2.32 Å
O ×4 at 0.5182 0.6331 0.3544; neighbours 1 P at 1.56 Å, 5 Na at 2.29–2.54 Å
O ×4 at 0.9846 0.2112 0.0697; neighbours 1 P at 1.54 Å, 4 Na at 2.27–2.52 Å
O ×4 at 0.6692 0.6939 0.2321; neighbours 1 P at 1.53 Å, 1 Fe at 2.02 Å, 2 Na at 2.30–2.59 Å
O ×4 at 0.5245 0.7814 0.5756; neighbours 1 P at 1.54 Å, 4 Na at 2.33–2.89 Å
O ×4 at 0.7528 0.9533 0.6629; neighbours 1 P at 1.55 Å, 2 Fe at 2.05–2.24 Å, 1 Na at 2.37 Å
O ×4 at 0.7576 0.0168 0.8860; neighbours 1 P at 1.56 Å, 2 Fe at 2.07 Å, 1 Na at 2.35 Å
O ×4 at 0.5875 0.0513 0.8935; neighbours 1 P at 1.58 Å, 1 Fe at 2.02 Å, 2 Na at 2.25–2.51 Å
Volume 348.1 Å³ per formula unit, formation energy -67.11 eV per formula unit

Na8Fe7P8O32
Space group Cm (No. 8), 110 atoms in the conventional cell
Cell: a = 9.901 Å, b = 12.358 Å, c = 11.358 Å, β = 115.45 °
Na ×4 at 0.6121 0.8758 0.4811; neighbours 6 O at 2.17–2.55 Å
Na ×4 at 0.1296 0.8759 0.5061; neighbours 6 O at 2.22–2.46 Å
Na ×4 at 0.1367 0.8784 0.0045; neighbours 6 O at 2.25–2.48 Å
Na ×4 at 0.6189 0.1193 0.0073; neighbours 6 O at 2.28–2.51 Å
Fe ×2 at 0.9843 0.0000 0.2181; neighbours 6 O at 2.02–2.27 Å
Fe ×4 at 0.2698 0.7494 0.2854; neighbours 6 O at 1.96–2.36 Å
Fe ×2 at 0.9755 0.0000 0.7138; neighbours 6 O at 2.06–2.28 Å
Fe ×2 at 0.4775 0.0000 0.7094; neighbours 6 O at 2.01–2.31 Å
Fe ×4 at 0.2581 0.7496 0.7831; neighbours 6 O at 2.06–2.33 Å
P ×4 at 0.4653 0.2559 0.1138; neighbours 4 O at 1.53–1.55 Å
P ×2 at 0.3399 0.0000 0.3890; neighbours 4 O at 1.53–1.55 Å
P ×2 at 0.8537 0.0000 0.3995; neighbours 4 O at 1.48–1.58 Å
P ×4 at 0.3981 0.7482 0.6043; neighbours 4 O at 1.52–1.56 Å
P ×2 at 0.2909 0.0000 0.8851; neighbours 4 O at 1.50–1.57 Å
P ×2 at 0.7910 0.0000 0.8933; neighbours 4 O at 1.52–1.56 Å
O ×2 at 0.8058 0.0000 0.0337; neighbours 1 P at 1.54 Å, 1 Fe at 2.08 Å, 2 Na at 2.28 Å
O ×2 at 0.3144 0.0000 0.0245; neighbours 1 P at 1.50 Å, 2 Na at 2.25 Å
O ×4 at 0.3181 0.2520 0.1280; neighbours 1 P at 1.53 Å, 1 Fe at 2.04 Å, 2 Na at 2.37–2.44 Å
O ×4 at 0.5811 0.1691 0.1925; neighbours 1 P at 1.54 Å, 1 Fe at 1.97 Å, 1 Na at 2.37 Å
O ×4 at 0.5579 0.3597 0.1744; neighbours 1 P at 1.55 Å, 2 Fe at 2.02–2.36 Å, 1 Na at 2.38 Å
O ×4 at 0.8807 0.1000 0.3252; neighbours 1 P at 1.58 Å, 2 Fe at 2.10–2.27 Å, 1 Na at 2.46 Å
O ×4 at 0.3614 0.8962 0.3230; neighbours 1 P at 1.55 Å, 1 Fe at 1.99 Å, 1 Na at 2.37 Å
O ×2 at 0.7060 0.0000 0.4026; neighbours 1 P at 1.48 Å, 2 Na at 2.17 Å
O ×2 at 0.1870 0.0000 0.3916; neighbours 1 P at 1.53 Å, 1 Fe at 2.12 Å, 2 Na at 2.24 Å
O ×4 at 0.2760 0.2527 0.4606; neighbours 1 P at 1.56 Å, 1 Fe at 1.96 Å, 2 Na at 2.31–2.35 Å
O ×2 at 0.9851 0.0000 0.5362; neighbours 1 P at 1.54 Å, 1 Fe at 2.06 Å, 2 Na at 2.22 Å
O ×2 at 0.4671 0.0000 0.5291; neighbours 1 P at 1.55 Å, 1 Fe at 2.01 Å, 2 Na at 2.32 Å
O ×4 at 0.5524 0.2486 0.6063; neighbours 1 P at 1.52 Å, 1 Fe at 2.16 Å, 2 Na at 2.26–2.34 Å
O ×4 at 0.3681 0.3505 0.6732; neighbours 1 P at 1.54 Å, 2 Fe at 2.08–2.33 Å, 1 Na at 2.55 Å
O ×4 at 0.3657 0.8457 0.6727; neighbours 1 P at 1.54 Å, 2 Fe at 2.15–2.29 Å, 1 Na at 2.32 Å
O ×4 at 0.1901 0.0988 0.8121; neighbours 1 P at 1.57 Å, 2 Fe at 2.06–2.28 Å, 1 Na at 2.48 Å
O ×4 at 0.6924 0.9009 0.8225; neighbours 1 P at 1.56 Å, 2 Fe at 2.08–2.31 Å, 1 Na at 2.51 Å
O ×2 at 0.9428 0.0000 0.8893; neighbours 1 P at 1.52 Å, 1 Fe at 2.15 Å, 2 Na at 2.34 Å
O ×2 at 0.4398 0.0000 0.8735; neighbours 1 P at 1.54 Å, 1 Fe at 2.05 Å, 2 Na at 2.30 Å
O ×4 at 0.4372 0.2492 0.9707; neighbours 1 P at 1.53 Å, 1 Fe at 2.11 Å, 2 Na at 2.31–2.44 Å
Volume 627.4 Å³ per formula unit, formation energy -127.08 eV per formula unit